## Crystal structures (calculated, machine-learned potential, ±0.03 eV/atom)

### SrCoYO4
Space group Aem2 (No. 39), 28 atoms in the conventional cell
Cell: a = 5.288 Å, b = 5.242 Å, c = 11.861 Å
Sr ×4 at 0.7480 0.2500 0.6068; neighbours 9 O at 2.36–2.75 Å
Y ×4 at 0.2342 0.2500 0.3866; neighbours 9 O at 2.26–2.90 Å
Co ×4 at 0.2518 0.2500 0.7457; neighbours 6 O at 1.87–2.01 Å
O ×4 at 0.7813 0.2500 0.4087; neighbours 1 Co at 1.94 Å, 1 Sr at 2.36 Å, 4 Y at 2.41–2.90 Å
O ×4 at 0.2633 0.2500 0.5765; neighbours 1 Co at 2.01 Å, 1 Y at 2.26 Å, 4 Sr at 2.59–2.75 Å
O ×4 at 0.5000 0.0000 0.2710; neighbours 2 Co at 1.88 Å, 2 Y at 2.36 Å, 2 Sr at 2.69 Å
O ×4 at 0.0000 0.5000 0.2548; neighbours 2 Co at 1.87 Å, 2 Y at 2.39 Å, 2 Sr at 2.56 Å
Volume 82.2 Å³ per formula unit, formation energy -2.768 eV/atom

### SrCoYO4
Space group C2 (No. 5), 28 atoms in the conventional cell
Cell: a = 5.246 Å, b = 11.860 Å, c = 5.286 Å, β = 90.06 °
Sr ×4 at 0.7502 0.8932 0.7480; neighbours 9 O at 2.36–2.75 Å
Y ×4 at 0.7552 0.1135 0.2344; neighbours 9 O at 2.26–2.90 Å
Co ×4 at 0.7505 0.7543 0.2518; neighbours 6 O at 1.87–2.01 Å
O ×4 at 0.7584 0.0913 0.7810; neighbours 1 Co at 1.94 Å, 1 Sr at 2.36 Å, 4 Y at 2.41–2.90 Å
O ×4 at 0.7519 0.9235 0.2632; neighbours 1 Co at 2.01 Å, 1 Y at 2.26 Å, 4 Sr at 2.59–2.75 Å
O ×2 at 0.5000 0.2431 0.0000; neighbours 2 Co at 1.87 Å, 2 Y at 2.39 Å, 2 Sr at 2.58 Å
O ×2 at 0.0000 0.2308 0.5000; neighbours 2 Co at 1.88 Å, 2 Y at 2.36 Å, 2 Sr at 2.67 Å
O ×2 at 0.0000 0.2479 0.0000; neighbours 2 Co at 1.87 Å, 2 Y at 2.39 Å, 2 Sr at 2.54 Å
O ×2 at 0.5000 0.2267 0.5000; neighbours 2 Co at 1.88 Å, 2 Y at 2.36 Å, 2 Sr at 2.71 Å
Volume 82.2 Å³ per formula unit, formation energy -2.768 eV/atom

### Sr3Co2YO8
Space group Amm2 (No. 38), 28 atoms in the conventional cell
Cell: a = 5.285 Å, b = 5.286 Å, c = 12.130 Å
Sr ×2 at 0.5000 0.5000 0.8555; neighbours 9 O at 2.42–2.65 Å
Sr ×2 at 0.5000 0.0000 0.6415; neighbours 9 O at 2.41–2.67 Å
Sr ×2 at 0.0000 0.5000 0.6456; neighbours 9 O at 2.41–2.67 Å
Y ×2 at 0.0000 0.0000 0.8652; neighbours 9 O at 2.31–2.66 Å
Co ×2 at 0.0000 0.0000 0.5031; neighbours 6 O at 1.87–2.08 Å
Co ×2 at 0.5000 0.5000 0.5009; neighbours 6 O at 1.87–1.95 Å
O ×2 at 0.5000 0.5000 0.6562; neighbours 1 Co at 1.88 Å, 5 Sr at 2.42–2.65 Å
O ×2 at 0.0000 0.0000 0.6747; neighbours 1 Co at 2.08 Å, 1 Y at 2.31 Å, 4 Sr at 2.67 Å
O ×2 at 0.0000 0.5000 0.8440; neighbours 1 Co at 1.93 Å, 3 Sr at 2.41–2.65 Å, 2 Y at 2.66 Å
O ×2 at 0.5000 0.0000 0.8400; neighbours 1 Co at 1.95 Å, 3 Sr at 2.41–2.65 Å, 2 Y at 2.66 Å
O ×8 at 0.2414 0.7589 0.9931; neighbours 2 Co at 1.87 Å, 1 Y at 2.38 Å, 3 Sr at 2.55–2.64 Å
Volume 169.4 Å³ per formula unit, formation energy -2.524 eV/atom

### Sr2Co2Y2O7
Space group Ima2 (No. 46), 52 atoms in the conventional cell
Cell: a = 23.845 Å, b = 5.506 Å, c = 5.456 Å
Sr ×8 at 0.8599 0.0151 0.9792; neighbours 9 O at 2.56–3.07 Å
Y ×4 at 0.5000 0.0000 0.9699; neighbours 8 O at 2.30–2.56 Å
Y ×4 at 0.7500 0.5437 0.0183; neighbours 4 O at 2.13–2.22 Å
Co ×8 at 0.9251 0.9974 0.4703; neighbours 5 O at 1.95–2.13 Å
O ×4 at 0.7500 0.9308 0.9239; neighbours 2 Y at 2.19–2.22 Å, 2 Sr at 2.68 Å
O ×8 at 0.9406 0.2316 0.7343; neighbours 2 Co at 1.97–2.00 Å, 2 Y at 2.30–2.50 Å, 2 Sr at 2.63–2.75 Å
O ×8 at 0.9381 0.7687 0.1996; neighbours 2 Co at 1.95 Å, 2 Y at 2.32–2.56 Å, 2 Sr at 2.60–2.87 Å
O ×8 at 0.8363 0.4678 0.9505; neighbours 1 Co at 2.13 Å, 1 Y at 2.13 Å, 4 Sr at 2.56–3.07 Å
Volume 179.1 Å³ per formula unit, formation energy -2.764 eV/atom

### Sr2CoZrO6
Space group Fm-3m (No. 225), 40 atoms in the conventional cell
Cell: a = 7.829 Å
Sr ×8 at 0.2500 0.7500 0.2500; neighbours 12 O at 2.77 Å
Zr ×4 at 0.5000 0.5000 0.0000; neighbours 6 O at 2.05 Å
Co ×4 at 0.0000 0.5000 0.0000; neighbours 6 O at 1.87 Å
O ×24 at 0.5000 0.5000 0.2617; neighbours 1 Co at 1.87 Å, 1 Zr at 2.05 Å, 4 Sr at 2.77 Å
Volume 120.0 Å³ per formula unit, formation energy -2.786 eV/atom
Same arrangement of atoms: K2TbAuCl6, Rb2LiYI6, Cs2KLaF6, Cs2LiNdI6

### Co4Ta2O9
Space group P-3c1 (No. 165), 30 atoms in the conventional cell
Cell: a = 5.150 Å, c = 14.082 Å
Ta ×4 at 0.0000 0.0000 0.6425; neighbours 6 O at 1.90–2.12 Å
Co ×4 at 0.3333 0.6667 0.5146; neighbours 6 O at 2.06–2.15 Å
Co ×4 at 0.3333 0.6667 0.8085; neighbours 6 O at 2.02–2.22 Å
O ×6 at 0.0000 0.7127 0.2500; neighbours 2 Co at 2.02 Å, 2 Ta at 2.12 Å
O ×12 at 0.0236 0.6800 0.9156; neighbours 1 Ta at 1.90 Å, 3 Co at 2.06–2.22 Å
Volume 161.7 Å³ per formula unit, formation energy -2.125 eV/atom
Same arrangement of atoms: Li2Ti4O9, Zn4Ta2O9, Co4Nb2O9, Mn4Ta2O9

### CoTa2O6
Space group P2_1/c (No. 14), 18 atoms in the conventional cell
Cell: a = 4.729 Å, b = 4.730 Å, c = 10.290 Å, β = 117.38 °
Ta ×4 at 0.6682 0.0037 0.6689; neighbours 6 O at 1.96–2.00 Å
Co ×2 at 0.0000 0.0000 0.0000; neighbours 6 O at 2.08–2.11 Å
O ×4 at 0.3108 0.3110 0.9999; neighbours 2 Ta at 1.99–2.00 Å, 1 Co at 2.08 Å
O ×4 at 0.9727 0.2963 0.6764; neighbours 2 Ta at 1.97 Å, 1 Co at 2.11 Å
O ×4 at 0.3809 0.7044 0.6763; neighbours 2 Ta at 1.96–1.99 Å, 1 Co at 2.11 Å
Volume 102.2 Å³ per formula unit, formation energy -2.712 eV/atom

### Zn2CoTa2O8
Space group C2/c (No. 15), 52 atoms in the conventional cell
Cell: a = 18.938 Å, b = 5.866 Å, c = 5.205 Å, β = 90.03 °
Ta ×8 at 0.8856 0.1593 0.2395; neighbours 6 O at 1.83–2.21 Å
Zn ×8 at 0.7194 0.1546 0.2645; neighbours 4 O at 1.95–2.10 Å
Co ×4 at 0.5000 0.1443 0.2500; neighbours 6 O at 2.09–2.12 Å
O ×8 at 0.9313 0.1148 0.5753; neighbours 2 Ta at 1.97–2.02 Å, 1 Co at 2.12 Å
O ×8 at 0.9414 0.3763 0.0895; neighbours 1 Ta at 1.83 Å, 2 Co at 2.09 Å
O ×8 at 0.8208 0.0994 0.9404; neighbours 1 Zn at 1.95 Å, 2 Ta at 2.01–2.21 Å
O ×8 at 0.8071 0.6454 0.8657; neighbours 3 Zn at 1.95–2.10 Å, 1 Ta at 1.99 Å
Volume 144.6 Å³ per formula unit, formation energy -2.437 eV/atom